## Crystal structure (calculated, machine-learned potential, ±0.03 eV/atom)

### TlMnO3
Space group P6_3cm (No. 185), 30 atoms in the conventional cell
Cell: a = 5.976 Å, c = 11.755 Å
Mn ×6; neighbours 5 O at 1.89–2.01 Å
Tl ×4; neighbours 7 O at 2.24–2.66 Å
Tl ×2; neighbours 7 O at 2.26–2.45 Å
O ×6; neighbours 1 Mn at 1.90 Å, 3 Tl at 2.24–2.28 Å
O ×6; neighbours 1 Mn at 1.89 Å, 3 Tl at 2.26 Å
O ×4; neighbours 3 Mn at 1.99 Å, 1 Tl at 2.66 Å
O ×2; neighbours 3 Mn at 2.01 Å, 1 Tl at 2.45 Å
Volume 60.6 Å³ per formula unit, formation energy -1.437 eV/atom
Same arrangement of atoms: HoInO3, YGaO3, LuGaO3, LuAlO3

* * *

## Crystal structures

### TmMnO3
Space group P6_3cm (No. 185), 30 atoms in the conventional cell
Cell: a = 6.068 Å, c = 11.357 Å
Tm ×4 at 0.3333 0.6667 0.2283; neighbours 7 O at 2.24–2.39 Å
Tm ×2 at 0.0000 0.0000 0.2725; neighbours 7 O at 2.24–2.29 Å
Mn ×6 at 0.6664 0.0000 0.4973; neighbours 5 O at 1.88–2.04 Å
O ×4 at 0.3333 0.6667 0.0181; neighbours 3 Mn at 2.04 Å, 1 Tm at 2.39 Å
O ×6 at 0.6392 0.0000 0.3325; neighbours 1 Mn at 1.88 Å, 3 Tm at 2.28–2.29 Å
O ×6 at 0.0000 0.3054 0.1620; neighbours 1 Mn at 1.88 Å, 3 Tm at 2.24 Å
O ×2 at 0.0000 0.0000 0.4723; neighbours 3 Mn at 2.04 Å, 1 Tm at 2.27 Å
Volume 60.4 Å³ per formula unit, formation energy −3.064 eV/atom
Same arrangement of atoms: ErInO3, DyHoO3, DyYO3, YGaO3

### TmMn2O5
Space group Pbam (No. 55), 32 atoms in the conventional cell
Cell: a = 7.177 Å, b = 8.422 Å, c = 5.646 Å
Tm ×4 at 0.3630 0.8290 0.5000; neighbours 8 O at 2.30–2.44 Å
Mn ×4 at 0.0877 0.6509 0.0000; neighbours 5 O at 1.90–2.00 Å
Mn ×4 at 0.0000 0.0000 0.2461; neighbours 6 O at 1.86–1.92 Å, 1 Mn at 2.78 Å
O ×4 at 0.0000 0.5000 0.2313; neighbours 2 Mn at 1.93 Å, 2 Tm at 2.31 Å
O ×4 at 0.3489 0.5693 0.0000; neighbours 3 Mn at 1.86–2.00 Å
O ×4 at 0.3351 0.5572 0.5000; neighbours 2 Mn at 1.92 Å, 2 Tm at 2.30–2.39 Å
O ×8 at 0.1071 0.7936 0.2597; neighbours 2 Mn at 1.90 Å, 2 Tm at 2.30–2.44 Å
Volume 85.3 Å³ per formula unit, formation energy −2.674 eV/atom

### MnV5O12
Space group C2 (No. 5), 36 atoms in the conventional cell
Cell: a = 9.992 Å, b = 8.995 Å, c = 5.797 Å, β = 110.79 °
Mn ×2 at 0.5000 0.5877 0.0000; neighbours 6 O at 2.07–2.24 Å
V ×2 at 0.5000 0.4153 0.5000; neighbours 6 O at 1.98–2.08 Å
V ×4 at 0.3016 0.0898 0.5150; neighbours 4 O at 1.67–1.77 Å
V ×4 at 0.2965 0.9107 0.0052; neighbours 4 O at 1.65–1.77 Å
O ×4 at 0.1187 0.0789 0.4079; neighbours 2 V at 1.71–2.08 Å, 1 Mn at 2.24 Å
O ×4 at 0.3642 0.2634 0.5312; neighbours 2 V at 1.67–1.98 Å
O ×4 at 0.1146 0.9260 0.8717; neighbours 2 V at 1.71–2.05 Å, 1 Mn at 2.14 Å
O ×4 at 0.3586 0.9875 0.3048; neighbours 2 V at 1.76 Å
O ×4 at 0.3690 0.0070 0.8102; neighbours 2 V at 1.77 Å
O ×4 at 0.3450 0.7352 0.0184; neighbours 1 V at 1.65 Å, 1 Mn at 2.07 Å
Volume 243.5 Å³ per formula unit, formation energy −2.347 eV/atom

### Mn2VO4
Space group P1 (No. 1), 56 atoms in the conventional cell
Cell: a = 6.042 Å, b = 6.052 Å, c = 19.877 Å, α = 90.19 °, β = 97.85 °, γ = 119.64 °
Mn ×1 at 0.3406 0.4218 0.7220; neighbours 4 O at 2.04 Å
Mn ×1 at 0.2573 0.6321 0.8746; neighbours 6 O at 2.06–2.25 Å
Mn ×1 at 0.2654 0.1306 0.8760; neighbours 6 O at 2.07–2.21 Å
Mn ×1 at 0.8181 0.6642 0.4705; neighbours 4 O at 2.01–2.07 Å
Mn ×1 at 0.7583 0.8750 0.6242; neighbours 6 O at 1.93–2.22 Å
Mn ×1 at 0.7607 0.3756 0.6244; neighbours 6 O at 2.11–2.16 Å
Mn ×1 at 0.7021 0.1016 0.7775; neighbours 4 O at 2.01–2.05 Å
Mn ×1 at 0.2957 0.9035 0.2166; neighbours 4 O at 2.05–2.08 Å
Mn ×1 at 0.2320 0.1110 0.3738; neighbours 6 O at 1.93–2.27 Å
Mn ×1 at 0.2326 0.6125 0.3744; neighbours 6 O at 2.12–2.16 Å
Mn ×1 at 0.1813 0.3281 0.5294; neighbours 4 O at 2.02–2.04 Å
Mn ×1 at 0.7400 0.3797 0.1283; neighbours 6 O at 1.95–2.28 Å
Mn ×1 at 0.6590 0.5743 0.2848; neighbours 4 O at 1.97–2.02 Å
Mn ×1 at 0.5128 0.5121 0.0017; neighbours 6 O at 2.12–2.20 Å
Mn ×1 at 0.7375 0.8688 0.1280; neighbours 6 O at 1.94–2.30 Å
Mn ×1 at 0.1853 0.8489 0.0347; neighbours 4 O at 2.02–2.06 Å
V ×1 at 0.8285 0.1686 0.9681; neighbours 4 O at 1.77–1.82 Å
V ×1 at 0.0278 0.7647 0.7488; neighbours 6 O at 1.84–2.02 Å
V ×1 at 0.7734 0.6446 0.8732; neighbours 6 O at 1.94–2.15 Å
V ×1 at 0.4986 0.9918 0.4995; neighbours 6 O at 1.97–2.11 Å
V ×1 at 0.2597 0.8748 0.6234; neighbours 6 O at 1.98–2.02 Å
V ×1 at 0.9740 0.2384 0.2504; neighbours 6 O at 1.95–2.07 Å
V ×1 at 0.7321 0.1135 0.3753; neighbours 6 O at 1.87–2.02 Å
V ×1 at 0.2436 0.3776 0.1255; neighbours 6 O at 1.98–2.11 Å
O ×1 at 0.6553 0.3325 0.9371; neighbours 2 V at 1.82–2.15 Å, 2 Mn at 2.19–2.21 Å
O ×1 at 0.4203 0.4611 0.8259; neighbours 1 V at 1.94 Å, 3 Mn at 2.04–2.07 Å
O ×1 at 0.6525 0.8346 0.9378; neighbours 2 V at 1.81–2.14 Å, 2 Mn at 2.20–2.25 Å
O ×1 at 0.1332 0.3190 0.9405; neighbours 1 V at 1.77 Å, 3 Mn at 2.16 Å
O ×1 at 0.3422 0.9221 0.8049; neighbours 1 V at 1.84 Å, 3 Mn at 2.05–2.14 Å
O ×1 at 0.1349 0.5968 0.6868; neighbours 2 V at 1.96–2.00 Å, 2 Mn at 2.06–2.16 Å
O ×1 at 0.1139 0.8063 0.9316; neighbours 1 V at 1.97 Å, 3 Mn at 2.02–2.10 Å
O ×1 at 0.8933 0.4807 0.8080; neighbours 2 V at 1.97–2.04 Å, 2 Mn at 2.04–2.15 Å
O ×1 at 0.8960 0.7120 0.5729; neighbours 3 Mn at 1.93–2.11 Å, 1 V at 2.01 Å
O ×1 at 0.1441 0.0440 0.6874; neighbours 2 V at 1.98–2.02 Å, 2 Mn at 2.05–2.21 Å
O ×1 at 0.6923 0.6142 0.6895; neighbours 1 V at 1.96 Å, 3 Mn at 1.97–2.16 Å
O ×1 at 0.8956 0.9178 0.8124; neighbours 2 V at 1.95–2.02 Å, 2 Mn at 2.04–2.15 Å
O ×1 at 0.6079 0.8287 0.4338; neighbours 2 V at 1.96–2.00 Å, 2 Mn at 2.03–2.14 Å
O ×1 at 0.8324 0.1376 0.5609; neighbours 3 Mn at 1.94–2.15 Å, 1 V at 1.97 Å
O ×1 at 0.3696 0.7026 0.5615; neighbours 2 V at 1.98–2.03 Å, 2 Mn at 2.02–2.22 Å
O ×1 at 0.3725 0.9513 0.3208; neighbours 3 Mn at 1.95–2.14 Å, 1 V at 2.02 Å
O ×1 at 0.6209 0.0375 0.6752; neighbours 3 Mn at 1.93–2.11 Å, 1 V at 2.01 Å
O ×1 at 0.6378 0.2857 0.4334; neighbours 2 V at 1.87–2.11 Å, 2 Mn at 2.07–2.27 Å
O ×1 at 0.1629 0.8507 0.4365; neighbours 3 Mn at 1.93–2.12 Å, 1 V at 2.00 Å
O ×1 at 0.3874 0.1571 0.5627; neighbours 2 V at 1.98 Å, 2 Mn at 2.03–2.15 Å
O ×1 at 0.0793 0.0721 0.1815; neighbours 2 Mn at 1.95–2.08 Å, 2 V at 2.04 Å
O ×1 at 0.3034 0.3730 0.3107; neighbours 3 Mn at 1.94–2.15 Å, 1 V at 1.95 Å
O ×1 at 0.8371 0.9507 0.3150; neighbours 2 V at 1.90–2.06 Å, 2 Mn at 2.02–2.22 Å
O ×1 at 0.0936 0.2725 0.4256; neighbours 3 Mn at 1.94–2.13 Å, 1 V at 2.00 Å
O ×1 at 0.0826 0.5190 0.1823; neighbours 2 Mn at 1.95–2.08 Å, 2 V at 2.02–2.07 Å
O ×1 at 0.8893 0.1996 0.0587; neighbours 2 V at 1.78–2.11 Å, 2 Mn at 2.28–2.30 Å
O ×1 at 0.8570 0.3925 0.3127; neighbours 2 V at 1.95–1.99 Å, 2 Mn at 2.02–2.16 Å
O ×1 at 0.6475 0.0795 0.1806; neighbours 3 Mn at 1.96–2.08 Å, 1 V at 2.03 Å
O ×1 at 0.8495 0.6794 0.0760; neighbours 4 Mn at 1.95–2.12 Å
O ×1 at 0.3975 0.2232 0.0737; neighbours 3 Mn at 1.95–2.16 Å, 1 V at 1.98 Å
O ×1 at 0.5867 0.5489 0.1846; neighbours 3 Mn at 1.97–2.10 Å, 1 V at 1.99 Å
O ×1 at 0.3954 0.6836 0.0740; neighbours 3 Mn at 1.94–2.15 Å, 1 V at 1.98 Å
Volume 78.0 Å³ per formula unit, formation energy −2.265 eV/atom